## Polymorphs of BiVO5 (calculated, ±5 kJ/mol)

A) Pbca, 88.1 Å³ per formula unit, relative energy 8.8 kJ/mol
   V: 6 O at 1.69–2.07 Å
   Bi: 7 O at 2.03–2.34 Å
   O: 2 V at 2.02–2.07 Å, 2 Bi at 2.24–2.34 Å
   O: 1 V at 1.69 Å, 1 Bi at 2.27 Å
   O: 2 Bi at 2.03–2.07 Å
   O: 2 V at 1.72–1.89 Å
   O: 1 V at 2.03 Å, 2 Bi at 2.12 Å
B) P2_1/c, 95.8 Å³ per formula unit, relative energy 0.0 kJ/mol
   V: 5 O at 1.59–2.28 Å
   Bi: 6 O at 2.02–2.81 Å
   O: 1 V at 1.73 Å, 1 Bi at 2.07 Å
   O: 2 V at 1.87–2.28 Å, 1 Bi at 2.02 Å
   O: 1 V at 1.83 Å, 2 Bi at 2.04–2.81 Å
   O: 2 Bi at 2.04–2.14 Å
   O: 1 V at 1.59 Å